Crystal structure (computed, machine-learned potential, ±0.7 kcal/mol per atom)

### Na2MgCo2O4
Space group R3m (No. 160), 27 atoms in the conventional cell
Cell: a = 3.008 Å, c = 38.730 Å
Na ×3 at 0.0000 0.0000 0.3500; neighbours 3 O at 2.29 Å
Na ×3 at 0.6667 0.3333 0.1452; neighbours 6 O at 2.35–2.38 Å
Mg ×3 at 0.3333 0.6667 0.2077; neighbours 4 O at 1.91–1.97 Å
Co ×3 at 0.6667 0.3333 0.2789; neighbours 3 O at 1.91 Å
Co ×3 at 0.0000 0.0000 0.0800; neighbours 6 O at 1.98 Å
O ×3 at 0.3333 0.6667 0.2586; neighbours 3 Co at 1.91 Å, 1 Mg at 1.97 Å
O ×3 at 0.0000 0.0000 0.1873; neighbours 3 Mg at 1.91 Å, 3 Na at 2.38 Å
O ×3 at 0.3333 0.6667 0.1044; neighbours 3 Co at 1.98 Å, 3 Na at 2.35 Å
O ×3 at 0.3333 0.6667 0.3884; neighbours 3 Co at 1.99 Å, 3 Na at 2.29 Å
Volume 101.2 Å³ per formula unit, formation energy -325 kcal/mol